Relaxed crystal structures (computed, machine-learned potential, ±0.05 eV per atom)

HfTe6Cl6
Space group Pbcm (No. 57), 52 atoms in the conventional cell
Cell: a = 10.862 Å, b = 10.807 Å, c = 13.150 Å
Hf ×4 at 0.2601 0.2997 0.2500; neighbours 6 Cl at 2.42–2.48 Å
Te ×4 at 0.2681 0.7633 0.7500; neighbours 2 Te at 2.81 Å
Te ×8 at 0.1804 0.9022 0.3981; neighbours 3 Te at 2.76–2.81 Å
Te ×4 at 0.0174 0.7500 0.0000; neighbours 2 Te at 2.76 Å
Te ×8 at 0.3865 0.8718 0.9772; neighbours 2 Te at 2.70–2.79 Å
Cl ×8 at 0.8450 0.5720 0.6197; neighbours 1 Hf at 2.48 Å
Cl ×8 at 0.6446 0.8279 0.8817; neighbours 1 Hf at 2.44 Å
Cl ×4 at 0.0843 0.1622 0.2500; neighbours 1 Hf at 2.42 Å
Cl ×4 at 0.4304 0.4446 0.2500; neighbours 1 Hf at 2.42 Å
Volume 385.9 Å³ per formula unit, formation energy -12.38 eV per formula unit

---

HfNbSi
Space group Amm2 (No. 38), 24 atoms in the conventional cell
Cell: a = 8.271 Å, b = 5.501 Å, c = 9.319 Å
Hf ×4 at 0.1968 0.0000 0.6677; neighbours 5 Si at 2.84–3.20 Å, 7 Nb at 3.15–3.22 Å, 4 Hf at 3.23–3.30 Å
Hf ×4 at 0.3099 0.0000 0.3359; neighbours 7 Si at 3.00–3.20 Å, 5 Nb at 3.00–3.17 Å, 4 Hf at 3.14–3.30 Å
Nb ×4 at 0.2724 0.0000 0.0011; neighbours 4 Si at 2.56–2.75 Å, 3 Nb at 2.76–3.76 Å, 6 Hf at 3.14–3.22 Å
Nb ×4 at 0.0000 0.2484 0.4181; neighbours 2 Si at 2.69–2.72 Å, 4 Nb at 2.73–2.77 Å, 6 Hf at 3.00–3.16 Å
Si ×2 at 0.0000 0.0000 0.1697; neighbours 6 Nb at 2.69–2.75 Å, 6 Hf at 3.00–3.20 Å
Si ×4 at 0.5000 0.7801 0.5864; neighbours 2 Si at 2.42 Å, 2 Nb at 2.56 Å, 6 Hf at 2.89–3.20 Å
Si ×2 at 0.5000 0.0000 0.8119; neighbours 2 Si at 2.42 Å, 2 Nb at 2.58 Å, 6 Hf at 2.84–3.18 Å
Volume 53.0 Å³ per formula unit, formation energy -1.14 eV per formula unit

---

LiMn4P6O21
Space group P-1 (No. 2), 128 atoms in the conventional cell
Cell: a = 7.540 Å, b = 9.381 Å, c = 21.558 Å, α = 89.86 °, β = 88.26 °, γ = 89.64 °
Li: neighbours 4 O at 1.88–2.09 Å
Mn: neighbours 5 to 6 O at 1.84–2.53 Å
P: neighbours 4 O at 1.48–1.63 Å
O: neighbours 1 to 2 P at 1.48–1.63 Å, 0 to 2 Mn at 1.84–2.53 Å, 0 to 1 Li at 1.88–2.09 Å
Volume 381.0 Å³ per formula unit, formation energy -76.36 eV per formula unit

---

BaNi2B2
Space group P-1 (No. 2), 20 atoms in the conventional cell
Cell: a = 3.863 Å, b = 7.763 Å, c = 10.596 Å, α = 106.04 °, β = 95.46 °, γ = 97.17 °
Ba ×2 at 0.4483 0.6850 0.6196; neighbours 8 Ni at 2.91–3.97 Å, 6 B at 2.98–3.49 Å, 6 Ba at 3.36–4.30 Å
Ba ×2 at 0.9967 0.9074 0.1440; neighbours 8 B at 3.00–3.67 Å, 9 Ni at 3.10–3.89 Å, 6 Ba at 3.71–5.26 Å
Ni ×2 at 0.4190 0.7426 0.9018; neighbours 3 B at 1.99–2.04 Å, 3 Ni at 2.41–3.03 Å, 5 Ba at 2.91–3.48 Å
Ni ×2 at 0.9804 0.5746 0.2661; neighbours 4 B at 2.11–2.25 Å, 4 Ni at 2.36–2.78 Å, 4 Ba at 3.03–3.82 Å
Ni ×2 at 0.4175 0.5519 0.1159; neighbours 5 B at 2.06–2.19 Å, 5 Ni at 2.41–3.03 Å, 4 Ba at 3.25–3.89 Å
Ni ×2 at 0.9335 0.1400 0.5724; neighbours 5 B at 1.97–2.39 Å, 2 Ni at 2.36–2.43 Å, 4 Ba at 3.10–3.97 Å
B ×2 at 0.4063 0.0720 0.5597; neighbours 2 B at 1.72 Å, 3 Ni at 1.97–2.06 Å, 4 Ba at 3.07–3.67 Å
B ×2 at 0.8835 0.4612 0.0584; neighbours 2 B at 1.77–1.79 Å, 5 Ni at 2.01–2.11 Å, 2 Ba at 3.18–3.29 Å
B ×2 at 0.4775 0.2811 0.6769; neighbours 1 B at 1.72 Å, 5 Ni at 2.19–2.39 Å, 4 Ba at 3.26–3.38 Å
B ×2 at 0.1023 0.3254 0.1386; neighbours 1 B at 1.77 Å, 4 Ni at 1.99–2.17 Å, 4 Ba at 2.98–3.49 Å
Volume 75.0 Å³ per formula unit, formation energy -0.59 eV per formula unit

---

La3Te4
Space group I-43d (No. 220), 28 atoms in the conventional cell
Cell: a = 9.573 Å
La ×12 at 0.0000 0.7500 0.1250; neighbours 8 Te at 3.24–3.38 Å, 8 La at 4.48 Å
Te ×16 at 0.3266 0.3266 0.3266; neighbours 6 La at 3.24–3.38 Å
Volume 219.3 Å³ per formula unit, formation energy -12.71 eV per formula unit
Same arrangement of atoms: Th3Sb4, U3Sb4, Nd3Te4, U3Te4

---

Ba3La3Ti4NbO18
Space group R3m (No. 160), 87 atoms in the conventional cell
Cell: a = 5.590 Å, c = 40.642 Å
Ba ×3 at 0.6667 0.3333 0.1953; neighbours 12 O at 2.76–2.80 Å
Ba ×3 at 0.6667 0.3333 0.0219; neighbours 12 O at 2.69–3.07 Å
Ba ×3 at 0.3333 0.6667 0.0821; neighbours 12 O at 2.73–2.83 Å
La ×3 at 0.3333 0.6667 0.2559; neighbours 12 O at 2.44–3.01 Å
La ×3 at 0.0000 0.0000 0.3126; neighbours 12 O at 2.53–3.00 Å
La ×3 at 0.0000 0.0000 0.1384; neighbours 12 O at 2.67–2.80 Å
Ti ×3 at 0.6667 0.3333 0.2823; neighbours 6 O at 1.83–2.11 Å
Ti ×3 at 0.6667 0.3333 0.1103; neighbours 6 O at 1.92–2.00 Å
Ti ×3 at 0.3333 0.6667 0.1680; neighbours 6 O at 1.93–1.99 Å
Ti ×3 at 0.0000 0.0000 0.2247; neighbours 6 O at 1.88–2.04 Å
Nb ×3 at 0.0000 0.0000 0.0498; neighbours 6 O at 1.86–2.16 Å
O ×9 at 0.8361 0.6723 0.0857; neighbours 1 Ti at 1.92 Å, 1 Nb at 2.16 Å, 1 La at 2.67 Å, 3 Ba at 2.80–3.07 Å
O ×9 at 0.4965 0.9930 0.3017; neighbours 1 Ti at 1.83 Å, 3 La at 2.44–2.83 Å, 1 Ba at 2.69 Å
O ×9 at 0.6691 0.8346 0.1934; neighbours 2 Ti at 1.93–2.04 Å, 2 La at 2.75–3.01 Å, 2 Ba at 2.80 Å
O ×9 at 0.4999 0.5001 0.1393; neighbours 2 Ti at 1.99 Å, 2 Ba at 2.79–2.83 Å, 2 La at 2.80 Å
O ×9 at 0.6636 0.8318 0.0276; neighbours 1 Nb at 1.86 Å, 1 La at 2.53 Å, 3 Ba at 2.73–2.80 Å
O ×9 at 0.3256 0.1628 0.2498; neighbours 2 Ti at 1.88–2.11 Å, 1 Ba at 2.76 Å, 3 La at 2.81–3.00 Å
Volume 366.6 Å³ per formula unit, formation energy -100.68 eV per formula unit